Polymorphs of SrHfO3 (computed, from a machine-learned potential, ±0.8 kcal/mol)

a) Imma, 67.9 Å³ per formula unit, energy above the lowest 0.5 kcal/mol
   Sr: 12 O at 2.50–3.30 Å
   Hf: 6 O at 2.07 Å
   O: 2 Hf at 2.07 Å, 4 Sr at 2.62–3.16 Å
   O: 2 Hf at 2.08 Å, 4 Sr at 2.50–3.30 Å
b) P4/mbm, 68.0 Å³ per formula unit, energy above the lowest 1.6 kcal/mol
   Sr: 12 O at 2.61–3.21 Å
   Hf: 6 O at 2.07 Å
   O: 2 Hf at 2.07 Å, 4 Sr at 2.61–3.21 Å
   O: 2 Hf at 2.07 Å, 4 Sr at 2.86 Å
c) Pm-3m, 69.3 Å³ per formula unit, energy above the lowest 4.9 kcal/mol
   Sr: 12 O at 2.90 Å
   Hf: 6 O at 2.05 Å
   O: 2 Hf at 2.05 Å, 4 Sr at 2.90 Å
d) Pnma, 67.7 Å³ per formula unit, energy above the lowest 0.0 kcal/mol
   Sr: 12 O at 2.52–3.39 Å
   Hf: 6 O at 2.08 Å
   O: 2 Hf at 2.08 Å, 4 Sr at 2.54–3.39 Å
   O: 2 Hf at 2.08 Å, 4 Sr at 2.52–3.26 Å
e) I4/mcm, 67.8 Å³ per formula unit, energy above the lowest 0.9 kcal/mol
   Sr: 12 O at 2.60–3.22 Å
   Hf: 6 O at 2.07 Å
   O: 2 Hf at 2.07 Å, 4 Sr at 2.60–3.22 Å
   O: 2 Hf at 2.07 Å, 4 Sr at 2.86 Å
f) Cmcm, 67.8 Å³ per formula unit, energy above the lowest 0.6 kcal/mol
   Sr: 12 O at 2.50–3.23 Å
   Sr: 12 O at 2.67–3.39 Å
   Hf: 6 O at 2.07 Å
   O: 2 Hf at 2.07 Å, 4 Sr at 2.55–3.23 Å
   O: 2 Hf at 2.08 Å, 4 Sr at 2.50–3.39 Å
   O: 2 Hf at 2.07 Å, 4 Sr at 2.67–3.10 Å


Polymorphs of SrHg3 (±3 kJ/mol)

1) P4/mbm, 105.7 Å³ per formula unit, relative energy 20.8 kJ/mol; a = 6.692 Å, c = 4.722 Å
   Sr (0.000, 0.000, 0.500): 12 Hg at 3.35–3.37 Å, 6 Sr at 4.72 Å
   Hg (0.292, 0.792, 0.000): 2 Hg at 3.07 Å, 4 Sr at 3.37 Å
   Hg (0.500, 0.000, 0.500): 4 Hg at 3.07 Å, 4 Sr at 3.35 Å

2) Cmcm, 103.2 Å³ per formula unit, relative energy 0.0 kJ/mol; a = 6.817 Å, b = 11.927 Å, c = 5.078 Å
   Sr (0.500, 0.330, 0.250): 12 Hg at 3.30–3.45 Å, 6 Sr at 4.66–4.78 Å
   Hg (0.263, 0.077, 0.250): 6 Hg at 3.13–3.23 Å, 4 Sr at 3.30–3.45 Å
   Hg (0.000, 0.347, 0.250): 6 Hg at 3.14–3.18 Å, 4 Sr at 3.30–3.41 Å

3) P6_3/mmc, 103.2 Å³ per formula unit, relative energy 0.0 kJ/mol; a = 6.850 Å, c = 5.079 Å
   Sr (0.333, 0.667, 0.250): 12 Hg at 3.30–3.43 Å, 6 Sr at 4.70 Å
   Hg (0.845, 0.155, 0.250): 6 Hg at 3.14–3.19 Å, 4 Sr at 3.30–3.43 Å

4) Pmmn, 103.4 Å³ per formula unit, relative energy 4.2 kJ/mol; a = 5.048 Å, b = 6.707 Å, c = 6.105 Å; origin choice 2
   Sr (0.750, 0.750, 0.874): 12 Hg at 3.30–3.60 Å, 4 Sr at 4.47 Å
   Hg (0.750, 0.501, 0.352): 5 Hg at 3.10–3.13 Å, 4 Sr at 3.33–3.60 Å
   Hg (0.750, 0.250, 0.778): 6 Hg at 3.10–3.13 Å, 4 Sr at 3.30–3.40 Å


Polymorphs of SrI2O15 (±7 meV/atom)

a) P1, 309.7 Å³ per formula unit, relative energy 208 meV/atom
   Sr: 7 to 8 O at 2.47–2.80 Å
   I: 4 to 6 O at 1.75–1.96 Å, 0 to 1 I at 3.04 Å
   O: 0 to 2 I at 1.75–1.96 Å, 0 to 1 Sr at 2.47–2.80 Å, 0 to 2 O at 1.21–1.28 Å

b) P1, 330.6 Å³ per formula unit, relative energy 0 meV/atom
   Sr: 7 O at 2.45–3.04 Å
   I: 4 O at 1.75–1.79 Å
   O: 0 to 1 O at 1.21 Å, 0 to 1 I at 1.75–1.79 Å, 0 to 1 Sr at 2.45–3.04 Å


Polymorphs of SrI2O2 (±3 kJ/mol)

a) P2_1/c, 123.9 Å³ per formula unit, relative energy 0.0 kJ/mol; a = 3.944 Å, b = 9.852 Å, c = 13.333 Å, β = 106.9 °
   Sr: 4 O at 2.46–2.55 Å
   I: 1 O at 1.96 Å
   O: 1 I at 1.96 Å, 2 Sr at 2.46–2.55 Å

b) P1, 130.0 Å³ per formula unit, relative energy 73.1 kJ/mol; a = 4.223 Å, b = 10.614 Å, c = 11.603 Å, α = 89.3 °, β = 89.8 °, γ = 89.9 °
   Sr: 4 O at 2.36–2.63 Å, 4 I at 3.39–3.86 Å
   I: 1 I at 3.00–3.09 Å, 0 to 4 Sr at 3.39–3.86 Å, 0 to 1 O at 2.11–2.14 Å
   O: 1 O at 1.48 Å, 2 Sr at 2.36–2.63 Å, 0 to 1 I at 2.11–2.14 Å

c) P2_1/c, 146.0 Å³ per formula unit, relative energy 77.9 kJ/mol; a = 4.567 Å, b = 10.774 Å, c = 11.883 Å, β = 92.8 °
   Sr: 4 O at 2.47–2.51 Å, 6 I at 3.36–3.78 Å
   I: 2 to 4 Sr at 3.36–3.78 Å, 0 to 1 I at 2.74 Å
   O: 1 O at 1.35 Å, 2 Sr at 2.47–2.51 Å